## Crystal structures (calculated, machine-learned potential, ±1.2 kcal/mol per atom)

HoClO
Space group P4/nmm (No. 129), 6 atoms in the conventional cell
Cell: a = 3.862 Å, c = 6.572 Å
Ho ×2; neighbours 4 O at 2.23 Å, 6 Cl at 3.01–3.56 Å
Cl ×2; neighbours 6 Ho at 3.01–3.56 Å
O ×2; neighbours 4 Ho at 2.23 Å
Volume 49.0 Å³ per formula unit, formation energy -239 kcal/mol

---

Cr3GaN
Space group Pm-3m (No. 221), 5 atoms in the conventional cell
Cell: a = 3.849 Å
Cr ×3; neighbours 2 N at 1.92 Å, 4 Ga at 2.72 Å, 8 Cr at 2.72 Å
Ga ×1; neighbours 12 Cr at 2.72 Å
N ×1; neighbours 6 Cr at 1.92 Å
Volume 57.0 Å³ per formula unit, formation energy -34 kcal/mol

---

MgHoV2O6
Space group P1 (No. 1), 20 atoms in the conventional cell
Cell: a = 5.131 Å, b = 5.389 Å, c = 7.447 Å, α = 89.88 °, β = 89.93 °, γ = 89.92 °
Ho ×1; neighbours 9 O at 2.20–3.12 Å
Ho ×1; neighbours 9 O at 2.22–3.09 Å
Mg ×1; neighbours 6 O at 2.04–2.53 Å
Mg ×1; neighbours 7 O at 2.04–2.57 Å
V ×1; neighbours 6 O at 1.94–2.07 Å
V ×1; neighbours 6 O at 1.93–2.07 Å
V ×1; neighbours 6 O at 1.82–2.02 Å
V ×1; neighbours 6 O at 1.82–2.03 Å
O ×1; neighbours 2 V at 1.94–1.96 Å, 1 Mg at 2.18 Å, 2 Ho at 2.22–3.09 Å
O ×1; neighbours 2 V at 1.82–2.00 Å, 1 Ho at 2.25 Å, 2 Mg at 2.53–2.57 Å
O ×1; neighbours 2 V at 1.92 Å, 1 Ho at 2.23 Å, 1 Mg at 2.36 Å
O ×1; neighbours 2 V at 1.98–2.03 Å, 1 Mg at 2.11 Å, 2 Ho at 2.49–2.61 Å
O ×1; neighbours 2 V at 1.93–2.07 Å, 1 Mg at 2.13 Å, 2 Ho at 2.48–2.59 Å
O ×1; neighbours 2 V at 1.97–2.01 Å, 1 Mg at 2.04 Å, 1 Ho at 2.25 Å
O ×1; neighbours 2 V at 1.95–1.97 Å, 1 Mg at 2.19 Å, 2 Ho at 2.20–3.12 Å
O ×1; neighbours 2 V at 1.82–2.01 Å, 1 Ho at 2.27 Å, 1 Mg at 2.42 Å
O ×1; neighbours 2 V at 1.91–1.94 Å, 1 Ho at 2.23 Å, 1 Mg at 2.40 Å
O ×1; neighbours 2 V at 1.92–2.07 Å, 1 Mg at 2.12 Å, 2 Ho at 2.44–2.63 Å
O ×1; neighbours 2 V at 1.99–2.02 Å, 1 Mg at 2.12 Å, 2 Ho at 2.46–2.60 Å
O ×1; neighbours 2 V at 1.98 Å, 1 Mg at 2.04 Å, 1 Ho at 2.25 Å
Volume 103.0 Å³ per formula unit, formation energy -691 kcal/mol